# Polymorphs of TiCo2 (calculated, ±7 meV/atom)

1) Fd-3m, 37.1 Å³ per formula unit, relative energy 5 meV/atom; a = 6.669 Å; origin choice 2
   Ti (0.375, 0.375, 0.875): 12 Co at 2.76 Å, 4 Ti at 2.89 Å
   Co (0.500, 0.250, 0.250): 6 Co at 2.36 Å, 6 Ti at 2.76 Å

2) P6_3/mmc, 37.0 Å³ per formula unit, relative energy 0 meV/atom; a = 4.717 Å, c = 15.367 Å
   Ti (0.000, 0.000, 0.908): 12 Co at 2.75–2.78 Å, 4 Ti at 2.81–2.90 Å
   Ti (0.667, 0.333, 0.155): 12 Co at 2.75–2.77 Å, 4 Ti at 2.90 Å
   Co (0.667, 0.333, 0.874): 6 Co at 2.36 Å, 6 Ti at 2.76 Å
   Co (0.500, 0.000, 0.000): 6 Co at 2.36 Å, 6 Ti at 2.75 Å
   Co (0.837, 0.674, 0.750): 6 Co at 2.31–2.41 Å, 6 Ti at 2.77 Å

* * *

# Crystal structure (±0.7 kcal/mol per atom)

### Li2CoTi3O8
Space group R3 (No. 146), 42 atoms in the conventional cell
Cell: a = 5.917 Å, c = 14.324 Å
Li ×3; neighbours 4 O at 1.97–2.01 Å
Li ×3; neighbours 6 O at 2.05–2.10 Å
Ti ×9; neighbours 6 O at 1.81–2.10 Å
Co ×3; neighbours 4 O at 1.96–2.01 Å
O ×3; neighbours 3 Ti at 1.99 Å, 1 Li at 2.01 Å
O ×3; neighbours 1 Co at 2.01 Å, 3 Ti at 2.03 Å
O ×9; neighbours 2 Ti at 1.81–2.03 Å, 2 Li at 1.97–2.10 Å
O ×9; neighbours 2 Ti at 1.87–2.10 Å, 1 Co at 1.96 Å, 1 Li at 2.05 Å
Volume 144.8 Å³ per formula unit, formation energy -906 kcal/mol

* * *

# Crystal structure (±3 kJ/mol per atom)

Li4Co5TiO12
Space group C2/m (No. 12), 44 atoms in the conventional cell
Cell: a = 4.844 Å, b = 8.384 Å, c = 9.745 Å, β = 99.57 °
Li ×8 at 0.4130 0.8339 0.7426; neighbours 6 O at 2.08–2.14 Å
Ti ×2 at 0.5000 0.5000 0.0000; neighbours 6 O at 1.96 Å, 6 Co at 2.79 Å
Co ×4 at 0.5000 0.6649 0.5000; neighbours 6 O at 1.88–1.90 Å
Co ×4 at 0.5000 0.1667 0.0000; neighbours 6 O at 1.91 Å, 3 Ti at 2.79 Å
Co ×2 at 0.5000 0.0000 0.5000; neighbours 6 O at 1.87–1.90 Å
O ×8 at 0.3652 0.6713 0.1091; neighbours 2 Co at 1.91 Å, 1 Ti at 1.96 Å, 2 Li at 2.13 Å
O ×8 at 0.3019 0.8305 0.3977; neighbours 3 Co at 1.88–1.90 Å, 2 Li at 2.09 Å
O ×4 at 0.2072 0.0000 0.6040; neighbours 3 Co at 1.87–1.90 Å, 2 Li at 2.08 Å
O ×4 at 0.3790 0.0000 0.1091; neighbours 2 Co at 1.91 Å, 1 Ti at 1.96 Å, 2 Li at 2.14 Å
Volume 195.1 Å³ per formula unit, formation energy -3914 kJ/mol